## Relaxed crystal structure (calculated, ±3 kJ/mol per atom)

Na3VCAsO7
Space group P2_1/m (No. 11), 26 atoms in the conventional cell
Cell: a = 5.177 Å, b = 6.847 Å, c = 8.988 Å, β = 91.23 °
Na ×2 at 0.2736 0.2500 0.4197; neighbours 6 O at 2.28–2.79 Å
Na ×4 at 0.7517 0.0067 0.2382; neighbours 7 O at 2.31–2.84 Å
V ×2 at 0.2794 0.7500 0.1619; neighbours 6 O at 2.10–2.24 Å
As ×2 at 0.2070 0.2500 0.0866; neighbours 4 O at 1.67–1.69 Å
C ×2 at 0.2123 0.7500 0.4439; neighbours 3 O at 1.28–1.29 Å
O ×2 at 0.8120 0.2500 0.4152; neighbours 1 C at 1.28 Å, 4 Na at 2.32–2.79 Å
O ×2 at 0.4374 0.7500 0.3850; neighbours 1 C at 1.29 Å, 1 V at 2.15 Å, 3 Na at 2.28–2.75 Å
O ×2 at 0.0130 0.7500 0.3547; neighbours 1 C at 1.29 Å, 1 V at 2.24 Å, 3 Na at 2.44–2.54 Å
O ×2 at 0.8831 0.2500 0.0590; neighbours 1 As at 1.69 Å, 1 V at 2.14 Å, 2 Na at 2.42 Å
O ×2 at 0.6564 0.7500 0.0803; neighbours 1 As at 1.67 Å, 1 V at 2.10 Å, 2 Na at 2.31 Å
O ×4 at 0.2901 0.0572 0.1940; neighbours 1 As at 1.69 Å, 1 V at 2.12 Å, 3 Na at 2.42–2.84 Å
Volume 159.3 Å³ per formula unit, formation energy −2467 kJ/mol